# Crystal structures of Ti4Cr (calculated, machine-learned potential, ±0.8 kcal/mol)

a) P-1, 81.1 Å³ per formula unit, relative energy 7.3 kcal/mol
   Ti: 4 Cr at 2.37–3.16 Å, 11 Ti at 2.86–3.98 Å
   Ti: 14 Ti at 2.84–3.89 Å
   Cr: 8 Ti at 2.37–3.16 Å, 6 Cr at 2.86–3.03 Å

b) P-1, 81.3 Å³ per formula unit, relative energy 0.0 kcal/mol
   Ti: 3 Cr at 2.61–3.58 Å, 11 Ti at 2.78–3.11 Å
   Ti: 3 Cr at 2.49–3.04 Å, 12 Ti at 2.76–3.85 Å
   Ti: 4 Cr at 2.66–3.18 Å, 10 Ti at 2.83–3.04 Å
   Ti: 2 Cr at 2.62–3.60 Å, 12 Ti at 2.76–3.84 Å
   Cr: 2 Cr at 2.30–3.40 Å, 12 Ti at 2.49–3.60 Å

---

# Crystal structures of Mg6TiCr (±7 meV/atom)

1) Amm2, 164.8 Å³ per formula unit, energy above the lowest 16 meV/atom
   Mg: 8 Mg at 3.05–3.10 Å, 2 Cr at 3.08–3.15 Å, 2 Ti at 3.10–3.13 Å
   Mg: 8 Mg at 3.00–3.23 Å, 2 Cr at 3.04 Å, 2 Ti at 3.05 Å
   Mg: 2 Ti at 3.01 Å, 10 Mg at 3.02–3.21 Å
   Mg: 10 Mg at 3.00–3.23 Å, 2 Cr at 3.01 Å
   Ti: 10 Mg at 3.01–3.13 Å, 2 Cr at 3.07 Å
   Cr: 10 Mg at 3.01–3.15 Å, 2 Ti at 3.07 Å

2) Amm2, 164.0 Å³ per formula unit, energy above the lowest 0 meV/atom
   Mg: 8 Mg at 2.98–3.19 Å, 2 Ti at 3.00–3.26 Å, 2 Cr at 3.08 Å
   Mg: 10 Mg at 3.03–3.19 Å, 2 Ti at 3.07 Å
   Mg: 8 Mg at 2.96–3.16 Å, 2 Cr at 2.98–3.28 Å, 2 Ti at 3.07 Å
   Mg: 10 Mg at 3.03–3.13 Å, 2 Cr at 3.06 Å
   Ti: 2 Cr at 2.87 Å, 10 Mg at 3.00–3.26 Å
   Cr: 2 Ti at 2.87 Å, 10 Mg at 2.98–3.28 Å

3) P4/mmm, 163.9 Å³ per formula unit, energy above the lowest 4 meV/atom
   Mg: 8 Mg at 3.07 Å, 2 Ti at 3.07 Å, 2 Cr at 3.07 Å
   Mg: 2 Ti at 3.07 Å, 8 Mg at 3.07 Å, 2 Cr at 3.07 Å
   Ti: 12 Mg at 3.07 Å
   Cr: 12 Mg at 3.07 Å

---

# Crystal structures of Mg6CrTiO8 (±2 kcal/mol)

A) P4/mmm, 153.9 Å³ per formula unit, energy above the lowest 9.7 kcal/mol; a = 4.213 Å, c = 8.672 Å
   Mg: 6 O at 2.11–2.17 Å
   Ti: 6 O at 2.11 Å
   Cr: 6 O at 2.11–2.22 Å
   O: 4 to 6 Mg at 2.11–2.17 Å, 0 to 2 Ti at 2.11 Å, 0 to 2 Cr at 2.11–2.22 Å
B) P4/mmm, 152.7 Å³ per formula unit, energy above the lowest 0.0 kcal/mol; a = 4.189 Å, c = 8.700 Å
   Mg: 6 O at 2.05–2.24 Å
   Ti: 6 O at 2.09–2.22 Å
   Cr: 6 O at 2.09–2.30 Å
   O: 2 to 6 Mg at 2.05–2.24 Å, 0 to 2 Ti at 2.09–2.22 Å, 0 to 2 Cr at 2.09–2.30 Å

---

# Relaxed crystal structures (±0.05 eV per atom)

### MgCrTiV2O10
Space group C2 (No. 5), 30 atoms in the conventional cell
Cell: a = 9.079 Å, b = 9.346 Å, c = 4.796 Å, β = 96.09 °
Mg ×2 at 0.0000 0.4992 0.5000; neighbours 6 O at 2.02–2.15 Å
Ti ×2 at 0.5000 0.7476 0.0000; neighbours 4 O at 1.80–1.83 Å
V ×4 at 0.7509 0.9926 0.1130; neighbours 5 O at 1.62–2.06 Å
Cr ×2 at 0.0000 0.7403 0.0000; neighbours 4 O at 1.73–1.78 Å
O ×4 at 0.1147 0.8584 0.8293; neighbours 1 V at 1.75 Å, 1 Cr at 1.78 Å
O ×4 at 0.7012 0.9960 0.7786; neighbours 1 V at 1.62 Å, 1 Mg at 2.15 Å
O ×4 at 0.1001 0.6344 0.2482; neighbours 1 Cr at 1.73 Å, 1 Mg at 2.03 Å, 1 V at 2.06 Å
O ×4 at 0.6041 0.8689 0.2473; neighbours 1 Ti at 1.83 Å, 1 V at 1.93 Å, 1 Mg at 2.02 Å
O ×4 at 0.6229 0.6401 0.8152; neighbours 1 Ti at 1.80 Å, 1 V at 1.80 Å
Volume 202.3 Å³ per formula unit, formation energy −36.62 eV per formula unit

### Sr2CuO4
Space group I4/mmm (No. 139), 14 atoms in the conventional cell
Cell: a = 3.837 Å, c = 12.239 Å
Sr ×4 at 0.0000 0.0000 0.3592; neighbours 9 O at 2.48–2.72 Å
Cu ×2 at 0.0000 0.0000 0.0000; neighbours 6 O at 1.92 Å
O ×4 at 0.0000 0.5000 0.0000; neighbours 2 Cu at 1.92 Å, 4 Sr at 2.58 Å
O ×4 at 0.0000 0.0000 0.1569; neighbours 1 Cu at 1.92 Å, 5 Sr at 2.48–2.72 Å
Volume 90.1 Å³ per formula unit, formation energy −14.07 eV per formula unit

### Cu2GeTe3
Space group Imm2 (No. 44), 12 atoms in the conventional cell
Cell: a = 4.236 Å, b = 12.574 Å, c = 5.922 Å
Cu ×4 at 0.0000 0.6667 0.2632; neighbours 4 Te at 2.54–2.57 Å
Ge ×2 at 0.5000 0.5000 0.7340; neighbours 4 Te at 2.57–2.69 Å
Te ×4 at 0.0000 0.8283 0.9998; neighbours 3 Cu at 2.54–2.56 Å, 1 Ge at 2.57 Å
Te ×2 at 0.5000 0.0000 0.5128; neighbours 2 Cu at 2.57 Å, 2 Ge at 2.69 Å
Volume 157.7 Å³ per formula unit, formation energy −0.91 eV per formula unit

### Ti2NiGa
Space group F-43m (No. 216), 16 atoms in the conventional cell
Cell: a = 6.155 Å
Ti ×4 at 0.0000 0.5000 0.5000; neighbours 4 Ti at 2.67 Å, 4 Ga at 2.67 Å, 6 Ni at 3.08 Å
Ti ×4 at 0.7500 0.2500 0.7500; neighbours 4 Ti at 2.67 Å, 4 Ni at 2.67 Å, 6 Ga at 3.08 Å
Ga ×4 at 0.7500 0.2500 0.2500; neighbours 10 Ti at 2.67–3.08 Å, 4 Ni at 2.67 Å
Ni ×4 at 0.5000 0.0000 0.0000; neighbours 4 Ga at 2.67 Å, 10 Ti at 2.67–3.08 Å
Volume 58.3 Å³ per formula unit, formation energy −0.89 eV per formula unit

---

# Crystal structures of Cr2TiS4 (±5 kJ/mol)

a) Cm, 114.2 Å³ per formula unit, energy above the lowest 0.0 kJ/mol
   Ti: 6 S at 2.37–2.52 Å
   Cr: 6 S at 2.36–2.47 Å
   Cr: 6 S at 2.40–2.45 Å
   S: 3 Cr at 2.44–2.45 Å, 2 Ti at 2.52 Å
   S: 4 Cr at 2.45–2.47 Å, 1 Ti at 2.51 Å
   S: 3 Cr at 2.36–2.45 Å, 1 Ti at 2.39 Å
   S: 2 Cr at 2.37–2.40 Å, 2 Ti at 2.37 Å
b) C2/m, 116.0 Å³ per formula unit, energy above the lowest 7.6 kJ/mol
   Ti: 6 S at 2.44–2.48 Å
   Cr: 6 S at 2.35–2.46 Å
   S: 3 Cr at 2.43–2.46 Å, 2 Ti at 2.48 Å
   S: 3 Cr at 2.35–2.40 Å, 1 Ti at 2.44 Å
c) Cm, 113.0 Å³ per formula unit, energy above the lowest 185.3 kJ/mol
   Ti: 7 S at 2.35–2.78 Å
   Cr: 6 S at 2.37–2.52 Å
   S: 2 Ti at 2.35–2.78 Å, 2 Cr at 2.37–2.45 Å
   S: 4 Cr at 2.43–2.52 Å, 2 Ti at 2.46–2.60 Å
   S: 4 Cr at 2.42–2.52 Å, 1 Ti at 2.59 Å

---

# Relaxed crystal structures (±0.03 eV/atom)

Li4CrTiO6
Space group P1 (No. 1), 48 atoms in the conventional cell
Cell: a = 4.986 Å, b = 8.628 Å, c = 9.616 Å, α = 98.54 °, β = 94.82 °, γ = 90.17 °
Li ×1; neighbours 6 O at 2.03–2.21 Å
Li ×1; neighbours 6 O at 2.05–2.09 Å
Li ×1; neighbours 6 O at 1.97–2.20 Å
Li ×1; neighbours 6 O at 2.03–2.20 Å
Li ×1; neighbours 6 O at 2.04–2.29 Å
Li ×1; neighbours 6 O at 2.03–2.11 Å
Li ×1; neighbours 6 O at 2.05–2.22 Å
Li ×1; neighbours 6 O at 2.00–2.18 Å
Li ×1; neighbours 6 O at 2.07–2.16 Å
Li ×1; neighbours 6 O at 2.06–2.12 Å
Li ×1; neighbours 6 O at 2.01–2.18 Å
Li ×1; neighbours 6 O at 2.06–2.21 Å
Li ×1; neighbours 6 O at 2.06–2.20 Å
Li ×1; neighbours 6 O at 2.05–2.13 Å
Li ×1; neighbours 6 O at 2.05–2.22 Å
Li ×1; neighbours 6 O at 1.99–2.28 Å
Ti ×1; neighbours 6 O at 1.91–2.01 Å, 1 Ti at 2.88 Å
Ti ×1; neighbours 6 O at 1.90–2.00 Å, 2 Ti at 2.88 Å
Ti ×1; neighbours 6 O at 1.90–2.04 Å
Ti ×1; neighbours 6 O at 1.89–2.00 Å, 1 Ti at 2.89 Å
Cr ×1; neighbours 6 O at 1.83–1.98 Å
Cr ×1; neighbours 6 O at 1.85–1.96 Å
Cr ×1; neighbours 6 O at 1.83–1.99 Å
Cr ×1; neighbours 6 O at 1.83–1.98 Å
O ×1; neighbours 2 Cr at 1.83–1.99 Å, 4 Li at 2.06–2.20 Å
O ×1; neighbours 2 Cr at 1.85–1.95 Å, 4 Li at 2.03–2.29 Å
O ×1; neighbours 1 Ti at 1.95 Å, 4 Li at 1.97–2.09 Å, 1 Cr at 1.98 Å
O ×1; neighbours 2 Cr at 1.83–1.97 Å, 4 Li at 2.05–2.19 Å
O ×1; neighbours 1 Cr at 1.87 Å, 4 Li at 1.99–2.13 Å, 1 Ti at 2.04 Å
O ×1; neighbours 1 Cr at 1.92 Å, 1 Ti at 1.95 Å, 4 Li at 2.07–2.23 Å
O ×1; neighbours 2 Ti at 1.92–1.96 Å, 4 Li at 2.05–2.17 Å
O ×1; neighbours 1 Ti at 1.91 Å, 1 Cr at 1.94 Å, 4 Li at 2.05–2.28 Å
O ×1; neighbours 2 Ti at 1.95–1.98 Å, 4 Li at 2.00–2.12 Å
O ×1; neighbours 1 Ti at 1.90 Å, 1 Cr at 1.97 Å, 4 Li at 2.04–2.21 Å
O ×1; neighbours 1 Cr at 1.93 Å, 1 Ti at 1.94 Å, 4 Li at 2.05–2.20 Å
O ×1; neighbours 2 Ti at 1.92–2.00 Å, 4 Li at 2.02–2.12 Å
O ×1; neighbours 2 Cr at 1.87–1.96 Å, 4 Li at 2.01–2.14 Å
O ×1; neighbours 1 Cr at 1.94 Å, 1 Ti at 1.94 Å, 4 Li at 2.05–2.20 Å
O ×1; neighbours 1 Ti at 1.89 Å, 1 Cr at 1.96 Å, 4 Li at 2.07–2.15 Å
O ×1; neighbours 2 Cr at 1.83–1.98 Å, 4 Li at 2.01–2.15 Å
O ×1; neighbours 1 Ti at 1.94 Å, 1 Cr at 1.96 Å, 4 Li at 2.04–2.16 Å
O ×1; neighbours 2 Cr at 1.92–1.94 Å, 4 Li at 2.03–2.22 Å
O ×1; neighbours 1 Cr at 1.85 Å, 1 Ti at 2.00 Å, 4 Li at 2.06–2.21 Å
O ×1; neighbours 1 Ti at 1.94 Å, 1 Cr at 1.96 Å, 4 Li at 2.00–2.09 Å
O ×1; neighbours 2 Ti at 1.90–2.00 Å, 4 Li at 2.06–2.22 Å
O ×1; neighbours 1 Cr at 1.86 Å, 1 Ti at 2.01 Å, 4 Li at 2.01–2.17 Å
O ×1; neighbours 2 Ti at 1.94 Å, 4 Li at 2.08–2.12 Å
O ×1; neighbours 2 Ti at 1.92–1.98 Å, 4 Li at 2.03–2.20 Å
Volume 101.9 Å³ per formula unit, formation energy -2.560 eV/atom

KSbSe2
Space group P-1 (No. 2), 16 atoms in the conventional cell
Cell: a = 6.366 Å, b = 6.394 Å, c = 12.381 Å, α = 99.12 °, β = 99.16 °, γ = 103.04 °
K ×2; neighbours 7 Se at 3.19–3.68 Å
K ×2; neighbours 7 Se at 3.29–3.55 Å
Sb ×2; neighbours 4 Se at 2.54–3.02 Å
Sb ×2; neighbours 4 Se at 2.55–2.97 Å
Se ×2; neighbours 2 Sb at 2.54–3.02 Å, 4 K at 3.19–3.68 Å
Se ×2; neighbours 2 Sb at 2.57–2.97 Å, 4 K at 3.26–3.55 Å
Se ×2; neighbours 2 Sb at 2.55–2.80 Å, 3 K at 3.29–3.32 Å
Se ×2; neighbours 2 Sb at 2.57–2.81 Å, 3 K at 3.29–3.42 Å
Volume 118.7 Å³ per formula unit, formation energy -0.782 eV/atom

---

# Crystal structures of Ti3Cr3Si5 (±1.7 kcal/mol)

a) C2/m, 145.6 Å³ per formula unit, energy above the lowest 0.0 kcal/mol
   Ti: 7 Si at 2.42–2.78 Å, 4 Ti at 2.92–3.47 Å, 4 to 6 Cr at 2.95–3.40 Å
   Cr: 2 to 3 Cr at 2.39–3.06 Å, 6 to 7 Si at 2.37–2.70 Å, 5 to 6 Ti at 2.95–3.40 Å
   Si: 0 to 2 Si at 2.37–2.53 Å, 2 to 5 Cr at 2.37–2.70 Å, 3 to 6 Ti at 2.42–2.78 Å
b) Immm, 151.9 Å³ per formula unit, energy above the lowest 50.0 kcal/mol
   Ti: 6 Si at 2.59–2.99 Å, 0 to 4 Cr at 2.69–3.12 Å, 4 to 6 Ti at 2.43–3.43 Å
   Cr: 6 to 7 Si at 2.40–2.74 Å, 4 Cr at 2.49–2.85 Å, 2 to 4 Ti at 2.69–3.12 Å
   Si: 2 to 6 Cr at 2.40–2.74 Å, 2 to 4 Ti at 2.59–2.99 Å, 0 to 2 Si at 2.36–2.62 Å

---

# Crystal structures of Li2Cr3TiO8 (±7 meV/atom)

A) P1, 134.4 Å³ per formula unit, relative energy 9 meV/atom
   Li: 4 O at 1.76–1.96 Å
   Ti: 6 O at 1.87–2.16 Å
   Cr: 6 O at 1.81–2.11 Å
   O: 0 to 1 Ti at 1.87–2.16 Å, 1 Li at 1.76–1.96 Å, 2 to 3 Cr at 1.81–2.11 Å
B) C2/c, 138.9 Å³ per formula unit, relative energy 3 meV/atom
   Li: 4 O at 1.93–1.98 Å
   Ti: 6 O at 1.94–1.97 Å
   Cr: 6 O at 1.89–1.99 Å
   O: 2 to 3 Cr at 1.89–1.99 Å, 1 Li at 1.93–1.98 Å, 0 to 1 Ti at 1.94–1.97 Å
C) C2/m, 138.9 Å³ per formula unit, relative energy 3 meV/atom
   Li: 4 O at 1.92–1.98 Å
   Ti: 6 O at 1.94–1.96 Å
   Cr: 6 O at 1.90–1.98 Å
   O: 2 to 3 Cr at 1.90–1.98 Å, 1 Li at 1.92–1.98 Å, 0 to 1 Ti at 1.94–1.96 Å
D) Cm, 141.4 Å³ per formula unit, relative energy 74 meV/atom
   Li: 5 O at 2.07–2.15 Å
   Ti: 6 O at 1.87–2.05 Å
   Cr: 6 O at 1.84–2.01 Å
   O: 2 to 3 Cr at 1.84–2.01 Å, 0 to 2 Li at 2.07–2.15 Å, 0 to 1 Ti at 1.87–2.05 Å
E) P2_1/m, 141.0 Å³ per formula unit, relative energy 75 meV/atom
   Li: 6 O at 2.10–2.26 Å
   Ti: 6 O at 1.90–2.00 Å
   Cr: 6 O at 1.85–2.00 Å
   O: 2 to 3 Cr at 1.85–2.00 Å, 1 to 2 Li at 2.10–2.26 Å, 0 to 1 Ti at 1.90–2.00 Å
F) P1, 141.3 Å³ per formula unit, relative energy 73 meV/atom
   Li: 5 to 6 O at 1.94–2.38 Å
   Ti: 6 O at 1.86–2.13 Å
   Cr: 6 O at 1.81–2.05 Å
   O: 2 to 3 Cr at 1.81–2.05 Å, 0 to 1 Ti at 1.86–2.13 Å, 0 to 2 Li at 1.94–2.38 Å
G) P4_32_12, 139.0 Å³ per formula unit, relative energy 0 meV/atom
   Li: 4 O at 1.94–1.96 Å
   Ti: 6 O at 1.93–1.98 Å
   Cr: 6 O at 1.87–1.99 Å
   O: 2 to 3 Cr at 1.87–1.99 Å, 1 Li at 1.94–1.96 Å, 0 to 1 Ti at 1.93–1.98 Å
H) C2/c, 138.9 Å³ per formula unit, relative energy 2 meV/atom
   Li: 4 O at 1.94–1.97 Å
   Ti: 6 O at 1.92–2.00 Å
   Cr: 6 O at 1.90–1.99 Å
   O: 2 to 3 Cr at 1.90–1.99 Å, 1 Li at 1.94–1.97 Å, 0 to 1 Ti at 1.92–2.00 Å